Crystal structure (computed, ±0.03 eV/atom)

### CoP4O11
Space group P-1 (No. 2), 64 atoms in the conventional cell
Cell: a = 9.092 Å, b = 9.134 Å, c = 10.588 Å, α = 109.14 °, β = 108.20 °, γ = 90.77 °
Co ×2 at 0.2275 0.7722 0.5020; neighbours 6 O at 2.04–2.21 Å
Co ×2 at 0.7433 0.7175 0.9797; neighbours 6 O at 2.01–2.20 Å
P ×2 at 0.4341 0.7478 0.0722; neighbours 4 O at 1.46–1.57 Å
P ×2 at 0.7606 0.9261 0.6130; neighbours 4 O at 1.46–1.58 Å
P ×2 at 0.0896 0.9499 0.7554; neighbours 4 O at 1.47–1.62 Å
P ×2 at 0.5573 0.9121 0.7735; neighbours 4 O at 1.47–1.62 Å
P ×2 at 0.9050 0.5967 0.2421; neighbours 4 O at 1.47–1.63 Å
P ×2 at 0.4159 0.6104 0.2865; neighbours 4 O at 1.46–1.62 Å
P ×2 at 0.7388 0.5848 0.4456; neighbours 4 O at 1.45–1.58 Å
P ×2 at 0.0951 0.7280 0.9124; neighbours 4 O at 1.45–1.58 Å
O ×2 at 0.4826 0.9269 0.1326; neighbours 2 P at 1.55–1.60 Å
O ×2 at 0.8094 0.9000 0.1781; neighbours 1 P at 1.47 Å, 1 Co at 2.11 Å
O ×2 at 0.7582 0.9872 0.5015; neighbours 1 P at 1.46 Å, 1 Co at 2.21 Å
O ×2 at 0.2512 0.7265 0.0310; neighbours 2 P at 1.57 Å
O ×2 at 0.6280 0.9758 0.6759; neighbours 2 P at 1.56–1.62 Å
O ×2 at 0.9114 0.9772 0.7475; neighbours 2 P at 1.57–1.62 Å
O ×2 at 0.0789 0.8351 0.6160; neighbours 1 P at 1.48 Å, 1 Co at 2.05 Å
O ×2 at 0.4890 0.6909 0.2001; neighbours 2 P at 1.55–1.62 Å
O ×2 at 0.3926 0.7378 0.4040; neighbours 1 P at 1.47 Å, 1 Co at 2.05 Å
O ×2 at 0.0570 0.6947 0.3064; neighbours 1 P at 1.47 Å, 1 Co at 2.05 Å
O ×2 at 0.4075 0.8135 0.6874; neighbours 1 P at 1.47 Å, 1 Co at 2.04 Å
O ×2 at 0.6858 0.8588 0.8653; neighbours 1 P at 1.47 Å, 1 Co at 2.01 Å
O ×2 at 0.7921 0.5886 0.1052; neighbours 1 P at 1.47 Å, 1 Co at 2.01 Å
O ×2 at 0.1357 0.8694 0.8746; neighbours 2 P at 1.54–1.61 Å
O ×2 at 0.7380 0.7415 0.5666; neighbours 2 P at 1.58 Å
O ×2 at 0.8205 0.6414 0.3594; neighbours 2 P at 1.54–1.60 Å
O ×2 at 0.5651 0.5315 0.3503; neighbours 2 P at 1.55–1.61 Å
O ×2 at 0.2916 0.4827 0.1903; neighbours 1 P at 1.46 Å, 1 Co at 2.04 Å
O ×2 at 0.9692 0.7394 0.9702; neighbours 1 P at 1.45 Å, 1 Co at 2.10 Å
O ×2 at 0.1934 0.5332 0.4981; neighbours 1 P at 1.45 Å, 1 Co at 2.19 Å
O ×2 at 0.4968 0.6746 0.9588; neighbours 1 P at 1.46 Å, 1 Co at 2.20 Å
O ×2 at 0.9233 0.4147 0.2246; neighbours 2 P at 1.56–1.63 Å
Volume 195.7 Å³ per formula unit, formation energy -2.262 eV/atom

Crystal structures

### CoP4O11
Space group P2_1/c (No. 14), 64 atoms in the conventional cell
Cell: a = 5.304 Å, b = 22.235 Å, c = 7.392 Å, β = 109.88 °
Co ×4 at 0.4960 0.3861 0.1284
P ×4 at 0.0979 0.4655 0.2913
P ×4 at 0.8035 0.5721 0.3137
P ×4 at 0.1765 0.6781 0.4483
P ×4 at 0.1043 0.8040 0.5343
O ×4 at 0.2790 0.4560 0.1826
O ×4 at 0.8394 0.4349 0.2516
O ×4 at 0.7292 0.5449 0.4827
O ×4 at 0.0515 0.5375 0.2972
O ×4 at 0.5672 0.5759 0.1417
O ×4 at 0.9250 0.6358 0.3851
O ×4 at 0.4139 0.6547 0.5970
O ×4 at 0.0356 0.7332 0.5039
O ×4 at 0.2455 0.6941 0.2660
O ×4 at 0.3108 0.8162 0.4481
O ×4 at 0.8516 0.8371 0.4841
Volume 204.9 Å³ per formula unit, formation energy -2.264 eV/atom

### CoP2O7
Space group P2_1/c (No. 14), 40 atoms in the conventional cell
Cell: a = 4.824 Å, b = 7.925 Å, c = 14.035 Å, β = 99.68 °
Co ×4 at 0.9071 0.3595 0.6090
P ×4 at 0.6531 0.6999 0.5354
P ×4 at 0.8672 0.5230 0.1675
O ×4 at 0.3108 0.3869 0.9225
O ×4 at 0.1853 0.5529 0.1673
O ×4 at 0.6584 0.3331 0.4839
O ×4 at 0.1887 0.4150 0.3861
O ×4 at 0.7771 0.1575 0.6572
O ×4 at 0.7749 0.7991 0.9428
O ×4 at 0.8415 0.6129 0.2598
Volume 132.2 Å³ per formula unit, formation energy -1.804 eV/atom

### CoPO4
Space group Pna2_1 (No. 33), 24 atoms in the conventional cell
Cell: a = 9.995 Å, b = 7.400 Å, c = 4.937 Å
Co ×4 at 0.4025 0.7955 0.7394
P ×4 at 0.3220 0.0233 0.2499
O ×4 at 0.4177 0.1822 0.1883
O ×4 at 0.3655 0.8531 0.0991
O ×4 at 0.3194 0.5817 0.6649
O ×4 at 0.3228 0.9849 0.5541
Volume 91.3 Å³ per formula unit, formation energy -1.878 eV/atom